# Relaxed crystal structure (calculated, ±3 kJ/mol per atom)

### MgZnNi4O8
Space group C2/m (No. 12), 28 atoms in the conventional cell
Cell: a = 10.085 Å, b = 5.727 Å, c = 5.113 Å, β = 108.81 °
Mg ×2 at 0.5000 0.0000 0.0000; neighbours 6 O at 2.07–2.10 Å
Zn ×2 at 0.5000 0.5000 0.0000; neighbours 6 O at 2.08–2.12 Å
Ni ×4 at 0.5000 0.2494 0.5000; neighbours 6 O at 1.87–1.89 Å
Ni ×4 at 0.7495 0.5000 0.4966; neighbours 6 O at 2.05 Å
O ×8 at 0.6136 0.7519 0.2748; neighbours 3 Ni at 1.87–2.06 Å, 1 Mg at 2.07 Å, 1 Zn at 2.08 Å
O ×4 at 0.6052 0.0000 0.7067; neighbours 3 Ni at 1.89–2.05 Å, 1 Mg at 2.10 Å
O ×4 at 0.6054 0.5000 0.7031; neighbours 3 Ni at 1.89–2.05 Å, 1 Zn at 2.12 Å
Volume 139.8 Å³ per formula unit, formation energy -1947 kJ/mol